Crystal structures (computed, ±0.03 eV per atom)

Pb3ClO3
Space group P1 (No. 1), 28 atoms in the conventional cell
Cell: a = 5.701 Å, b = 7.231 Å, c = 14.780 Å, α = 88.97 °, β = 88.11 °, γ = 88.90 °
Pb ×1 at 0.4923 0.4346 0.2185; neighbours 3 O at 2.24–2.36 Å, 1 Cl at 2.92 Å
Pb ×1 at 0.4857 0.5701 0.7156; neighbours 3 O at 2.24–2.34 Å, 1 Cl at 2.94 Å
Pb ×1 at 0.4578 0.8373 0.0623; neighbours 4 O at 2.27–2.54 Å, 2 Cl at 3.28–3.34 Å
Pb ×1 at 0.4715 0.1612 0.5698; neighbours 4 O at 2.26–2.58 Å, 2 Cl at 3.30–3.36 Å
Pb ×1 at 0.5222 0.6165 0.4440; neighbours 4 O at 2.25–2.62 Å, 2 Cl at 3.13–3.47 Å
Pb ×1 at 0.5305 0.3804 0.9480; neighbours 4 O at 2.26–2.62 Å, 2 Cl at 3.21–3.49 Å
Pb ×1 at 0.9579 0.5365 0.0830; neighbours 5 O at 2.12–2.22 Å, 1 Cl at 2.67 Å
Pb ×1 at 0.9564 0.4659 0.5824; neighbours 5 O at 2.11–2.22 Å, 1 Cl at 2.68 Å
Pb ×1 at 0.9644 0.8223 0.2725; neighbours 3 O at 2.18–2.42 Å, 1 Cl at 3.12 Å
Pb ×1 at 0.9751 0.1764 0.7751; neighbours 3 O at 2.18–2.41 Å, 2 Cl at 3.14–3.51 Å
Pb ×1 at 0.9809 0.6916 0.8669; neighbours 3 O at 2.20–2.27 Å, 1 Cl at 3.42 Å
Pb ×1 at 0.9884 0.2991 0.3716; neighbours 3 O at 2.21–2.27 Å, 1 Cl at 3.45 Å
Cl ×1 at 0.1630 0.2112 0.1225; neighbours 4 Pb at 2.67–3.49 Å
Cl ×1 at 0.1478 0.7940 0.6122; neighbours 4 Pb at 2.68–3.47 Å
Cl ×1 at 0.5117 0.9909 0.8482; neighbours 5 Pb at 3.14–3.51 Å
Cl ×1 at 0.5140 0.0131 0.3555; neighbours 4 Pb at 3.12–3.45 Å
O ×1 at 0.2151 0.3631 0.4898; neighbours 4 Pb at 2.11–2.62 Å
O ×1 at 0.7293 0.3311 0.4853; neighbours 4 Pb at 2.21–2.44 Å
O ×1 at 0.7242 0.6647 0.9818; neighbours 4 Pb at 2.21–2.42 Å
O ×1 at 0.2111 0.6338 0.9866; neighbours 4 Pb at 2.12–2.62 Å
O ×1 at 0.2151 0.6384 0.1722; neighbours 4 Pb at 2.15–2.54 Å
O ×1 at 0.7222 0.6902 0.1737; neighbours 4 Pb at 2.17–2.48 Å
O ×1 at 0.7258 0.3160 0.6766; neighbours 4 Pb at 2.17–2.47 Å
O ×1 at 0.2150 0.3672 0.6755; neighbours 4 Pb at 2.15–2.58 Å
O ×1 at 0.8903 0.5964 0.3681; neighbours 3 Pb at 2.18–2.35 Å
O ×1 at 0.8955 0.3956 0.8713; neighbours 3 Pb at 2.18–2.34 Å
O ×1 at 0.6735 0.3525 0.0882; neighbours 3 Pb at 2.12–2.26 Å
O ×1 at 0.6633 0.6499 0.5832; neighbours 3 Pb at 2.12–2.25 Å
Volume 152.2 Å³ per formula unit, formation energy -7.46 eV per formula unit

---

PdPb2Se2Cl2O6
Space group P2_1/c (No. 14), 26 atoms in the conventional cell
Cell: a = 8.232 Å, b = 5.240 Å, c = 12.993 Å, β = 124.21 °
Pd ×2 at 0.5000 0.5000 0.0000; neighbours 2 O at 1.98 Å, 2 Cl at 2.29 Å
Pb ×4 at 0.8344 0.5565 0.8049; neighbours 5 O at 2.37–2.66 Å, 3 Cl at 3.14–3.32 Å
Se ×4 at 0.2119 0.0336 0.9761; neighbours 3 O at 1.69–1.72 Å
Cl ×4 at 0.5594 0.0779 0.6918; neighbours 1 Pd at 2.29 Å, 3 Pb at 3.14–3.32 Å
O ×4 at 0.0631 0.8769 0.8388; neighbours 1 Se at 1.70 Å, 2 Pb at 2.37–2.62 Å
O ×4 at 0.3298 0.1959 0.9207; neighbours 1 Se at 1.72 Å, 1 Pd at 1.98 Å, 1 Pb at 2.55 Å
O ×4 at 0.0673 0.2620 0.9758; neighbours 1 Se at 1.69 Å, 2 Pb at 2.49–2.66 Å
Volume 231.7 Å³ per formula unit, formation energy -13.42 eV per formula unit

---

PdPb2Te2Cl2O6
Space group P2_1/c (No. 14), 26 atoms in the conventional cell
Cell: a = 8.093 Å, b = 5.426 Å, c = 13.024 Å, β = 123.80 °
Te ×4 at 0.2234 0.0102 0.4909; neighbours 3 O at 1.87–1.90 Å
Pd ×2 at 0.5000 0.5000 0.5000; neighbours 2 O at 1.99 Å, 2 Cl at 2.29 Å
Pb ×4 at 0.8444 0.5403 0.3031; neighbours 5 O at 2.33–2.73 Å, 2 Cl at 3.18–3.25 Å
Cl ×4 at 0.5461 0.0859 0.1861; neighbours 1 Pd at 2.29 Å, 2 Pb at 3.18–3.25 Å
O ×4 at 0.0669 0.8521 0.3369; neighbours 1 Te at 1.88 Å, 2 Pb at 2.33–2.52 Å
O ×4 at 0.3354 0.1994 0.4218; neighbours 1 Te at 1.90 Å, 1 Pd at 1.99 Å, 1 Pb at 2.59 Å
O ×4 at 0.0450 0.2474 0.4774; neighbours 1 Te at 1.87 Å, 2 Pb at 2.49–2.73 Å
Volume 237.6 Å³ per formula unit, formation energy -14.48 eV per formula unit

---

Pb10SCl4O12
Space group P-1 (No. 2), 54 atoms in the conventional cell
Cell: a = 8.720 Å, b = 10.655 Å, c = 12.808 Å, α = 69.45 °, β = 85.59 °, γ = 74.99 °
Pb ×2 at 0.0279 0.3146 0.0181; neighbours 4 O at 2.29–2.85 Å, 2 Cl at 3.14–3.42 Å
Pb ×2 at 0.5395 0.9383 0.6531; neighbours 4 O at 2.27–2.84 Å, 2 Cl at 3.32 Å
Pb ×2 at 0.5711 0.2015 0.9742; neighbours 5 O at 2.23–2.83 Å, 1 Cl at 2.90 Å
Pb ×2 at 0.3380 0.4456 0.0696; neighbours 5 O at 2.03–2.25 Å, 1 Cl at 3.44 Å
Pb ×2 at 0.1930 0.8825 0.5531; neighbours 4 O at 2.35–2.41 Å, 2 Cl at 3.35–3.45 Å
Pb ×2 at 0.7242 0.4408 0.2203; neighbours 3 O at 2.27–2.56 Å, 4 Cl at 2.90–3.30 Å
Pb ×2 at 0.8448 0.7630 0.4808; neighbours 3 O at 2.18–2.67 Å, 3 Cl at 2.91–3.34 Å
Pb ×2 at 0.8825 0.0407 0.7417; neighbours 3 O at 2.25–2.27 Å, 1 Cl at 3.29 Å
Pb ×2 at 0.4334 0.6765 0.3859; neighbours 4 O at 2.21–3.09 Å, 3 Cl at 2.86–3.46 Å
Pb ×2 at 0.1085 0.5792 0.2918; neighbours 3 O at 2.17–2.63 Å, 3 Cl at 2.91–3.48 Å
S ×2 at 0.2932 0.1844 0.8129; neighbours 4 O at 1.47–1.50 Å
Cl ×2 at 0.2055 0.5638 0.5372; neighbours 6 Pb at 2.86–3.46 Å
Cl ×2 at 0.7500 0.2008 0.1564; neighbours 3 Pb at 2.90–3.14 Å
Cl ×2 at 0.4163 0.3818 0.3456; neighbours 6 Pb at 2.91–3.44 Å
Cl ×2 at 0.9092 0.7444 0.7064; neighbours 7 Pb at 2.91–3.48 Å
O ×2 at 0.1216 0.2251 0.8327; neighbours 1 S at 1.47 Å, 2 Pb at 2.63–2.85 Å
O ×2 at 0.3748 0.0679 0.9084; neighbours 1 S at 1.47 Å, 2 Pb at 2.66–2.83 Å
O ×2 at 0.3198 0.1520 0.7092; neighbours 1 S at 1.47 Å, 3 Pb at 2.67–3.09 Å
O ×2 at 0.3653 0.3024 0.8006; neighbours 1 S at 1.50 Å, 3 Pb at 2.56–2.83 Å
O ×2 at 0.5201 0.5398 0.0862; neighbours 4 Pb at 2.14–2.51 Å
O ×2 at 0.6764 0.1024 0.6224; neighbours 4 Pb at 2.26–2.41 Å
O ×2 at 0.2311 0.7402 0.2689; neighbours 3 Pb at 2.17–2.25 Å
O ×2 at 0.3378 0.0553 0.5149; neighbours 4 Pb at 2.18–2.39 Å
O ×2 at 0.1461 0.4987 0.9437; neighbours 4 Pb at 2.24–2.35 Å
O ×2 at 0.1681 0.5903 0.1164; neighbours 3 Pb at 2.06–2.29 Å
O ×2 at 0.9918 0.9231 0.4245; neighbours 4 Pb at 2.27–2.36 Å
O ×2 at 0.6211 0.7584 0.9072; neighbours 2 Pb at 2.03–2.23 Å
Volume 538.1 Å³ per formula unit, formation energy -33.71 eV per formula unit

Crystal structures (±3 kJ/mol per atom)

### Pb7SiCl2O8
Space group Amm2 (No. 38), 36 atoms in the conventional cell
Cell: a = 5.596 Å, b = 5.595 Å, c = 21.810 Å
Si ×2 at 0.5000 0.0000 0.8548; neighbours 4 O at 1.72 Å, 1 Cl at 2.55 Å
Pb ×2 at 0.0000 0.5000 0.5881; neighbours 4 O at 2.32 Å
Pb ×2 at 0.5000 0.0000 0.5884; neighbours 4 O at 2.33 Å
Pb ×2 at 0.5000 0.5000 0.9177; neighbours 4 O at 2.45 Å, 4 Cl at 3.03–3.06 Å
Pb ×2 at 0.0000 0.0000 0.9177; neighbours 4 O at 2.45 Å, 4 Cl at 3.03–3.06 Å
Pb ×2 at 0.0000 0.5000 0.8069; neighbours 4 O at 2.45 Å
Pb ×2 at 0.0000 0.0000 0.6968; neighbours 4 O at 2.29 Å
Pb ×2 at 0.5000 0.5000 0.6969; neighbours 4 O at 2.29 Å
Cl ×2 at 0.0000 0.5000 0.9740; neighbours 4 Pb at 3.06 Å
Cl ×2 at 0.5000 0.0000 0.9716; neighbours 1 Si at 2.55 Å, 4 Pb at 3.03 Å
O ×8 at 0.7503 0.2507 0.6443; neighbours 4 Pb at 2.29–2.33 Å
O ×8 at 0.7168 0.7832 0.8526; neighbours 1 Si at 1.72 Å, 3 Pb at 2.45 Å
Volume 341.4 Å³ per formula unit, formation energy -2328 kJ/mol

---

### SrPb2Cl6O5
Space group Cc (No. 9), 56 atoms in the conventional cell
Cell: a = 13.147 Å, b = 13.834 Å, c = 8.669 Å, β = 128.79 °
Sr ×4 at 0.4661 0.7473 0.2468; neighbours 3 O at 2.47–2.70 Å, 6 Cl at 2.95–3.44 Å
Pb ×4 at 0.3318 0.9791 0.5299; neighbours 1 O at 2.26 Å, 4 Cl at 2.74–2.96 Å
Pb ×4 at 0.6999 0.0086 0.0515; neighbours 2 O at 2.35–2.41 Å, 6 Cl at 2.77–3.53 Å
Cl ×4 at 0.2141 0.8548 0.0831; neighbours 1 Pb at 2.96 Å, 2 Sr at 3.04 Å
Cl ×4 at 0.7804 0.8712 0.3914; neighbours 2 Pb at 2.77–3.08 Å, 1 Sr at 2.95 Å
Cl ×4 at 0.5463 0.8720 0.6109; neighbours 2 Pb at 2.86–2.89 Å, 1 Sr at 3.14 Å
Cl ×4 at 0.4173 0.8898 0.8965; neighbours 3 Pb at 2.74–3.47 Å, 1 Sr at 3.33 Å
Cl ×4 at 0.3827 0.6335 0.5063; neighbours 1 O at 1.67 Å, 2 Pb at 3.31–3.53 Å, 1 Sr at 3.44 Å
Cl ×4 at 0.5995 0.7095 0.9549; neighbours 1 O at 1.58 Å
O ×4 at 0.6149 0.6902 0.1484; neighbours 1 Cl at 1.58 Å, 1 Sr at 2.70 Å
O ×4 at 0.8532 0.1205 0.2895; neighbours 1 Cl at 1.67 Å, 1 Pb at 2.35 Å, 1 Sr at 2.47 Å
O ×4 at 0.0609 0.0492 0.0941; neighbours 1 O at 1.20 Å
O ×4 at 0.5341 0.4637 0.4356; neighbours 1 O at 1.20 Å
O ×4 at 0.4995 0.9252 0.2610; neighbours 2 Pb at 2.26–2.41 Å, 1 Sr at 2.49 Å
Volume 307.2 Å³ per formula unit, formation energy -1188 kJ/mol

---

### PbVClO3
Space group Pnma (No. 62), 24 atoms in the conventional cell
Cell: a = 9.951 Å, b = 5.269 Å, c = 7.160 Å
V ×4 at 0.0269 0.2500 0.9305; neighbours 5 O at 1.61–1.93 Å, 2 V at 2.87 Å
Pb ×4 at 0.1678 0.2500 0.3826; neighbours 3 O at 2.43–2.79 Å, 4 Cl at 2.76–3.26 Å
Cl ×4 at 0.1057 0.7500 0.5529; neighbours 4 Pb at 2.76–3.26 Å
O ×8 at 0.4107 0.5085 0.6142; neighbours 2 V at 1.81–1.93 Å, 1 Pb at 2.43 Å
O ×4 at 0.8602 0.7500 0.2298; neighbours 1 V at 1.61 Å, 1 Pb at 2.79 Å
Volume 93.8 Å³ per formula unit, formation energy -1120 kJ/mol

---

### Pd2Cl2O
Space group I4_1/amd (No. 141), 20 atoms in the conventional cell, origin choice 2
Cell: a = 6.317 Å, c = 9.790 Å
Pd ×8 at 0.0000 0.5000 0.0000; neighbours 2 O at 2.00 Å, 2 Cl at 2.32 Å
Cl ×8 at 0.5000 0.7500 0.0763; neighbours 2 Pd at 2.32 Å
O ×4 at 0.5000 0.7500 0.3750; neighbours 4 Pd at 2.00 Å
Volume 97.7 Å³ per formula unit, formation energy -282 kJ/mol

---

### PrCl3O6
Space group P-1 (No. 2), 20 atoms in the conventional cell
Cell: a = 6.506 Å, b = 7.066 Å, c = 8.430 Å, α = 91.45 °, β = 93.91 °, γ = 110.32 °
Pr ×2 at 0.0003 0.2534 0.1139; neighbours 8 O at 2.35–3.33 Å, 4 Cl at 3.15–3.80 Å
Cl ×2 at 0.3380 0.3059 0.8542; neighbours 1 O at 1.67 Å, 1 Pr at 3.15 Å
Cl ×2 at 0.7584 0.1971 0.7485; neighbours 1 O at 1.67 Å, 2 Pr at 3.31–3.77 Å
Cl ×2 at 0.5150 0.2515 0.3541; neighbours 2 O at 1.55 Å, 1 Pr at 3.80 Å
O ×2 at 0.1167 0.6147 0.1155; neighbours 1 Cl at 1.67 Å, 2 Pr at 2.36–2.40 Å
O ×2 at 0.8463 0.8973 0.0752; neighbours 1 Cl at 1.67 Å, 2 Pr at 2.35 Å
O ×2 at 0.0464 0.4464 0.4750; neighbours 1 O at 1.21 Å, 1 Pr at 3.26 Å
O ×2 at 0.9345 0.0006 0.4460; neighbours 1 O at 1.21 Å, 1 Pr at 3.33 Å
O ×2 at 0.6787 0.2231 0.2381; neighbours 1 Cl at 1.55 Å, 1 Pr at 2.35 Å
O ×2 at 0.3462 0.3327 0.2661; neighbours 1 Cl at 1.56 Å, 1 Pr at 2.39 Å
Volume 181.0 Å³ per formula unit, formation energy -828 kJ/mol

---

### PrCl3O3
Space group Pmmn (No. 59), 14 atoms in the conventional cell, origin choice 2
Cell: a = 3.925 Å, b = 8.343 Å, c = 9.821 Å
Pr ×2 at 0.2500 0.7500 0.5052; neighbours 2 O at 2.32 Å, 8 Cl at 2.88–3.51 Å
Cl ×4 at 0.2500 0.0561 0.6403; neighbours 3 Pr at 2.88–2.92 Å
Cl ×2 at 0.7500 0.7500 0.8013; neighbours 1 O at 1.67 Å, 2 Pr at 3.51 Å
O ×4 at 0.2500 0.6775 0.0790; neighbours 1 O at 1.21 Å
O ×2 at 0.7500 0.7500 0.6312; neighbours 1 Cl at 1.67 Å, 2 Pr at 2.32 Å
Volume 160.8 Å³ per formula unit, formation energy -1006 kJ/mol

---

### PrCl3O6
Space group P-1 (No. 2), 20 atoms in the conventional cell
Cell: a = 3.949 Å, b = 6.805 Å, c = 16.098 Å, α = 101.93 °, β = 90.11 °, γ = 90.05 °
Pr ×2 at 0.3584 0.9883 0.7496; neighbours 6 O at 2.35–2.38 Å, 4 Cl at 3.06–3.58 Å
Cl ×2 at 0.6778 0.0680 0.5860; neighbours 1 O at 1.67 Å, 1 Pr at 3.07 Å
Cl ×2 at 0.6780 0.9209 0.9149; neighbours 1 O at 1.67 Å, 1 Pr at 3.06 Å
Cl ×2 at 0.3600 0.5104 0.2476; neighbours 2 O at 1.56 Å, 2 Pr at 3.58 Å
O ×2 at 0.4038 0.3407 0.7880; neighbours 1 Cl at 1.57 Å, 1 Pr at 2.36 Å
O ×2 at 0.4057 0.6358 0.7155; neighbours 1 Cl at 1.56 Å, 1 Pr at 2.35 Å
O ×2 at 0.8636 0.9733 0.8291; neighbours 1 Cl at 1.67 Å, 2 Pr at 2.35–2.38 Å
O ×2 at 0.8619 0.0032 0.6697; neighbours 1 Cl at 1.67 Å, 2 Pr at 2.36–2.38 Å
O ×2 at 0.0670 0.5684 0.0246; neighbours 1 O at 1.21 Å
O ×2 at 0.0604 0.4297 0.4750; neighbours 1 O at 1.21 Å
Volume 211.6 Å³ per formula unit, formation energy -835 kJ/mol

---

### RbPrCl4O4
Space group P2_12_12 (No. 18), 20 atoms in the conventional cell
Cell: a = 6.676 Å, b = 7.592 Å, c = 8.525 Å
Rb ×2 at 0.5000 0.0000 0.9091; neighbours 8 O at 2.81–3.61 Å, 6 Cl at 3.21–3.73 Å
Pr ×2 at 0.5000 0.5000 0.4647; neighbours 2 O at 2.29 Å, 8 Cl at 2.89–3.44 Å
Cl ×4 at 0.2888 0.8601 0.2851; neighbours 1 O at 1.66 Å, 2 Pr at 3.06–3.44 Å, 2 Rb at 3.66–3.73 Å
Cl ×4 at 0.2791 0.7462 0.6623; neighbours 2 Pr at 2.89–2.92 Å, 1 Rb at 3.21 Å
O ×4 at 0.0227 0.9223 0.9912; neighbours 1 O at 1.22 Å, 3 Rb at 3.32–3.61 Å
O ×4 at 0.2951 0.6414 0.2904; neighbours 1 Cl at 1.66 Å, 1 Pr at 2.29 Å, 1 Rb at 2.81 Å
Volume 216.0 Å³ per formula unit, formation energy -1341 kJ/mol